Numbers of O neighbours of Pa, 76 sites with O alone (computed)

- 4: share 3%
- 5: share 3%
- 6: share 37%
- 8: share 49%
- 12: share 4%
- other: share 5%